Polymorphs of NaCaMg14 (calculated, ±2 kcal/mol)

A) Amm2, 389.8 Å³ per formula unit, energy above the lowest 2.2 kcal/mol
   Na: 10 Mg at 3.23–3.34 Å, 2 Ca at 3.24 Å
   Ca: 2 Na at 3.24 Å, 10 Mg at 3.27–3.35 Å
   Mg: 8 to 12 Mg at 3.14–3.32 Å, 0 to 2 Na at 3.23–3.34 Å, 0 to 2 Ca at 3.27–3.35 Å
B) P-6m2, 389.6 Å³ per formula unit, energy above the lowest 0.0 kcal/mol
   Na: 12 Mg at 3.22–3.28 Å
   Ca: 12 Mg at 3.28 Å
   Mg: 10 to 12 Mg at 3.19–3.36 Å, 0 to 2 Ca at 3.28 Å, 0 to 2 Na at 3.22–3.28 Å